## Polymorphs of BaReH9 (calculated, from a machine-learned potential, ±1.7 kcal/mol)

1) P6_3/mmc, 109.1 Å³ per formula unit, energy above the lowest 0.0 kcal/mol; a = 5.126 Å, c = 9.590 Å
   Ba (0.000, 0.000, 0.500): 18 H at 2.73–2.85 Å
   Re (0.667, 0.333, 0.750): 9 H at 1.66–1.70 Å
   H (0.530, 0.061, 0.874): 1 Re at 1.70 Å, 2 Ba at 2.85 Å
   H (0.293, 0.147, 0.750): 1 Re at 1.66 Å, 2 Ba at 2.73 Å
2) P2_1/m, 94.7 Å³ per formula unit, energy above the lowest 55.8 kcal/mol; a = 3.692 Å, b = 9.913 Å, c = 5.176 Å, β = 91.7 °
   Ba (0.000, 0.000, 0.500): 20 H at 2.53–3.42 Å
   Re (0.564, 0.250, 0.966): 9 H at 1.66–2.41 Å
   H (0.608, 0.250, 0.647): 1 Re at 1.66 Å, 4 Ba at 2.98–3.42 Å
   H (0.492, 0.406, 0.839): 1 Re at 1.70 Å, 2 Ba at 2.66–2.77 Å
   H (0.138, 0.250, 0.497): 2 Ba at 2.53 Å
   H (0.955, 0.339, 0.963): 2 Re at 1.69–2.41 Å, 2 Ba at 2.89–3.21 Å
   H (0.017, 0.250, 0.376): 2 Ba at 2.56 Å
   H (0.522, 0.360, 0.225): 1 Re at 1.74 Å, 2 Ba at 2.63–2.80 Å
3) R32, 103.6 Å³ per formula unit, energy above the lowest 17.2 kcal/mol; a = 6.976 Å, c = 7.379 Å
   Ba (0.333, 0.667, 0.667): 18 H at 2.77–2.99 Å
   Re (0.000, 0.000, 0.500): 9 H at 1.66–1.69 Å
   H (0.239, 0.000, 0.500): 1 Re at 1.66 Å, 2 Ba at 2.98 Å
   H (0.163, 0.179, 0.662): 1 Re at 1.69 Å, 2 Ba at 2.77–2.99 Å